# Crystal structure (computed, ±1.2 kcal/mol per atom)

### Ho3Ni6Al2
Space group Im-3m (No. 229), 44 atoms in the conventional cell
Cell: a = 8.846 Å
Ho ×12; neighbours 8 Ni at 2.77–2.99 Å, 4 Al at 3.15 Å, 5 Ho at 3.64–3.70 Å
Al ×8; neighbours 6 Ni at 2.45 Å, 6 Ho at 3.15 Å
Ni ×24; neighbours 2 Al at 2.45 Å, 6 Ni at 2.55–2.92 Å, 4 Ho at 2.77–2.99 Å
Volume 173.0 Å³ per formula unit, formation energy -144 kcal/mol
Same arrangement of atoms: Gd3Ni6Ga2, Lu3Ni6Si2, Gd3Ni6Si2, Er3Ni6Al2

# Crystal structures (±0.05 eV/atom)

### Ho4Al2O9
Space group P2_1/c (No. 14), 60 atoms in the conventional cell
Cell: a = 7.338 Å, b = 10.414 Å, c = 11.086 Å, β = 108.52 °
Ho ×4 at 0.5235 0.5956 0.8063
Ho ×4 at 0.0240 0.6103 0.7852
Ho ×4 at 0.1607 0.3724 0.5617
Ho ×4 at 0.3374 0.8792 0.9154
Al ×4 at 0.1542 0.8228 0.6139
Al ×4 at 0.7167 0.8206 0.6275
O ×4 at 0.5737 0.7350 0.9800
O ×4 at 0.1372 0.7315 0.9618
O ×4 at 0.1957 0.9826 0.6612
O ×4 at 0.4220 0.5061 0.6066
O ×4 at 0.2896 0.7370 0.7478
O ×4 at 0.7309 0.7388 0.7689
O ×4 at 0.0666 0.2607 0.8838
O ×4 at 0.2885 0.4838 0.8469
O ×4 at 0.0636 0.9925 0.8920
Volume 200.8 Å³ per formula unit, formation energy -3.779 eV/atom

### HoPdAl
Space group Pnma (No. 62), 12 atoms in the conventional cell
Cell: a = 6.828 Å, b = 4.374 Å, c = 7.715 Å
Ho ×4 at 0.0309 0.7500 0.1812
Al ×4 at 0.1450 0.7500 0.5632
Pd ×4 at 0.2720 0.7500 0.8827
Volume 57.6 Å³ per formula unit, formation energy -0.930 eV/atom

### Ho4Pd9Al24
Space group P-1 (No. 2), 37 atoms in the conventional cell
Cell: a = 7.468 Å, b = 7.468 Å, c = 13.054 Å, α = 84.53 °, β = 79.03 °, γ = 60.14 °
Ho ×2 at 0.4374 0.1678 0.1919
Ho ×2 at 0.7681 0.4991 0.1920
Al ×2 at 0.4826 0.8336 0.0553
Al ×2 at 0.0205 0.8333 0.4387
Al ×2 at 0.3533 0.1665 0.4407
Al ×2 at 0.6170 0.1656 0.6694
Al ×2 at 0.0561 0.5060 0.3303
Al ×2 at 0.7299 0.1603 0.3311
Al ×2 at 0.1481 0.4989 0.0554
Al ×2 at 0.8163 0.1682 0.0468
Al ×2 at 0.3133 0.5001 0.5592
Al ×2 at 0.1031 0.1643 0.8164
Al ×2 at 0.3093 0.6292 0.1848
Al ×2 at 0.1033 0.0427 0.1837
Pd ×2 at 0.3873 0.4923 0.3617
Pd ×2 at 0.1713 0.1714 1.0000
Pd ×2 at 0.2948 0.1671 0.6382
Pd ×2 at 0.0464 0.1743 0.3621
Pd ×1 at 0.5000 0.5000 0.0000
Volume 619.9 Å³ per formula unit, formation energy -0.754 eV/atom

### Ho4Pt9Al24
Space group P-1 (No. 2), 37 atoms in the conventional cell
Cell: a = 7.457 Å, b = 7.459 Å, c = 13.029 Å, α = 79.04 °, β = 84.53 °, γ = 60.12 °
Ho ×2 at 0.8321 0.5628 0.8076
Ho ×2 at 0.5007 0.2323 0.8076
Al ×2 at 0.1663 0.5175 0.9446
Al ×2 at 0.1674 0.9793 0.5611
Al ×2 at 0.8335 0.6470 0.5585
Al ×2 at 0.8343 0.3829 0.3306
Al ×2 at 0.4941 0.9442 0.6695
Al ×2 at 0.8395 0.2707 0.6684
Al ×2 at 0.5011 0.8520 0.9445
Al ×2 at 0.8318 0.1838 0.9528
Al ×2 at 0.5005 0.6859 0.4415
Al ×2 at 0.8359 0.8977 0.1830
Al ×2 at 0.3699 0.6914 0.8157
Al ×2 at 0.9579 0.8969 0.8165
Pt ×2 at 0.5082 0.6122 0.6391
Pt ×2 at 0.8286 0.8286 0.9999
Pt ×2 at 0.8331 0.7049 0.3609
Pt ×2 at 0.8255 0.9540 0.6377
Pt ×1 at 0.5000 0.5000 0.0000
Volume 616.9 Å³ per formula unit, formation energy -0.940 eV/atom

### HoRe2Al10
Space group Cmcm (No. 63), 156 atoms in the conventional cell
Cell: a = 9.256 Å, b = 10.266 Å, c = 26.823 Å
Ho ×8 at 0.0000 0.6255 0.0843
Ho ×4 at 0.0000 0.8824 0.2500
Al ×8 at 0.0000 0.9050 0.1331
Al ×8 at 0.7892 0.1112 0.2500
Al ×8 at 0.0000 0.6259 0.6450
Al ×8 at 0.0000 0.1299 0.1783
Al ×16 at 0.8493 0.1224 0.0809
Al ×8 at 0.3496 0.8866 0.2500
Al ×8 at 0.0000 0.8790 0.0218
Al ×16 at 0.2182 0.7524 0.1712
Al ×8 at 0.0000 0.5911 0.1996
Al ×16 at 0.2466 0.8715 0.0829
Al ×8 at 0.7035 0.0000 0.0000
Al ×8 at 0.0000 0.6670 0.5347
Re ×16 at 0.7523 0.0026 0.1631
Re ×8 at 0.2500 0.7500 0.0000
Volume 212.4 Å³ per formula unit, formation energy -0.357 eV/atom

### HoRhAl
Space group Pnma (No. 62), 12 atoms in the conventional cell
Cell: a = 6.770 Å, b = 4.181 Å, c = 7.858 Å
Ho ×4 at 0.5341 0.7500 0.3202
Al ×4 at 0.6379 0.7500 0.9394
Rh ×4 at 0.7658 0.7500 0.6213
Volume 55.6 Å³ per formula unit, formation energy -0.932 eV/atom